Crystal structures (calculated, machine-learned potential, ±0.03 eV/atom)

MgSiO3
Space group Pbca (No. 61), 80 atoms in the conventional cell
Cell: a = 5.251 Å, b = 17.769 Å, c = 9.121 Å
Mg ×8 at 0.1251 0.6127 0.6541; neighbours 6 O at 1.99–2.24 Å
Mg ×8 at 0.6312 0.8609 0.0011; neighbours 5 O at 1.98–2.38 Å
Si ×8 at 0.0999 0.2531 0.2834; neighbours 4 O at 1.60–1.66 Å
Si ×8 at 0.7110 0.9673 0.6641; neighbours 4 O at 1.59–1.67 Å
O ×8 at 0.7138 0.4418 0.1496; neighbours 1 Si at 1.62 Å, 3 Mg at 2.03–2.20 Å
O ×8 at 0.1577 0.8000 0.7307; neighbours 2 Si at 1.65 Å, 1 Mg at 2.38 Å
O ×8 at 0.1926 0.0790 0.4742; neighbours 1 Si at 1.59 Å, 2 Mg at 1.99–2.02 Å
O ×8 at 0.4066 0.7091 0.9421; neighbours 1 Si at 1.60 Å, 2 Mg at 1.98–2.24 Å
O ×8 at 0.0618 0.1759 0.6762; neighbours 1 Si at 1.61 Å, 3 Mg at 2.00–2.15 Å
O ×8 at 0.4079 0.9457 0.6992; neighbours 2 Si at 1.66 Å
Volume 53.2 Å³ per formula unit, formation energy -3.115 eV/atom

---

Mg17Si16O48
Space group P1 (No. 1), 81 atoms in the conventional cell
Cell: a = 8.647 Å, b = 9.247 Å, c = 10.882 Å, α = 89.86 °, β = 89.90 °, γ = 89.79 °
Mg: neighbours 4 to 6 O at 1.95–2.47 Å
Si: neighbours 3 to 4 O at 1.57–1.71 Å
O: neighbours 1 to 2 Si at 1.57–1.71 Å, 0 to 3 Mg at 1.95–2.47 Å
Volume 870.1 Å³ per formula unit, formation energy -3.139 eV/atom

---

Mg3Si2O9
Space group P6_3cm (No. 185), 28 atoms in the conventional cell
Cell: a = 5.379 Å, c = 13.193 Å
Mg ×6 at 0.0000 0.3506 0.7725; neighbours 6 O at 1.98–2.09 Å
Si ×4 at 0.3333 0.6667 0.9825; neighbours 4 O at 1.62–1.64 Å
O ×4 at 0.3333 0.6667 0.8599; neighbours 1 Si at 1.62 Å, 3 Mg at 2.09 Å
O ×6 at 0.0000 0.5003 0.0228; neighbours 2 Si at 1.64 Å
O ×6 at 0.0000 0.6807 0.7067; neighbours 3 Mg at 1.98–2.01 Å
O ×2 at 0.0000 0.0000 0.8386; neighbours 3 Mg at 2.08 Å
Volume 165.3 Å³ per formula unit, formation energy -2.289 eV/atom

---

MgSiO3
Space group C2/c (No. 15), 40 atoms in the conventional cell
Cell: a = 10.024 Å, b = 8.677 Å, c = 5.287 Å, β = 112.47 °
Mg ×4 at 0.0000 0.2624 0.7500; neighbours 6 O at 2.04–2.29 Å
Mg ×4 at 0.0000 0.9026 0.7500; neighbours 6 O at 2.00–2.18 Å
Si ×8 at 0.7919 0.4097 0.2962; neighbours 4 O at 1.59–1.66 Å
O ×8 at 0.8490 0.5296 0.1181; neighbours 2 Si at 1.65 Å, 1 Mg at 2.29 Å
O ×8 at 0.8775 0.7483 0.8420; neighbours 1 Si at 1.59 Å, 2 Mg at 2.00–2.04 Å
O ×8 at 0.6182 0.4070 0.1647; neighbours 1 Si at 1.61 Å, 3 Mg at 2.04–2.18 Å
Volume 53.1 Å³ per formula unit, formation energy -3.224 eV/atom

* * *

Crystal structures (±3 kJ/mol per atom)

### Mg5Si8O30
Space group Pmna (No. 53), 86 atoms in the conventional cell
Cell: a = 18.047 Å, b = 5.196 Å, c = 13.435 Å
Mg ×2 at 0.0000 0.0000 0.5000; neighbours 6 O at 2.13–2.21 Å
Mg ×4 at 0.1013 0.5000 0.5000; neighbours 6 O at 1.99–2.12 Å
Mg ×4 at 0.1686 0.0000 0.5000; neighbours 6 O at 1.97–2.36 Å
Si ×8 at 0.0847 0.8276 0.2964; neighbours 4 O at 1.61 Å
Si ×8 at 0.1688 0.3209 0.2953; neighbours 4 O at 1.60–1.63 Å
O ×4 at 0.0000 0.4082 0.4533; neighbours 1 O at 1.58 Å, 3 Mg at 1.99–2.21 Å
O ×8 at 0.0895 0.8433 0.4166; neighbours 1 Si at 1.62 Å, 3 Mg at 1.99–2.13 Å
O ×8 at 0.1722 0.3077 0.4146; neighbours 1 Si at 1.60 Å, 2 Mg at 1.97–1.99 Å
O ×8 at 0.2851 0.8608 0.4411; neighbours 1 O at 1.27 Å, 1 Mg at 2.36 Å
O ×4 at 0.0000 0.8626 0.2600; neighbours 2 Si at 1.62 Å
O ×4 at 0.2500 0.3634 0.2500; neighbours 2 Si at 1.60 Å
O ×8 at 0.1169 0.5562 0.2580; neighbours 2 Si at 1.61 Å
O ×8 at 0.1347 0.0567 0.2493; neighbours 2 Si at 1.62 Å
O ×4 at 0.4666 0.5000 0.5000; neighbours 1 O at 1.21 Å
O ×4 at 0.3227 0.0000 0.5000; neighbours 2 O at 1.27 Å
Volume 629.9 Å³ per formula unit, formation energy −10036 kJ/mol

### MgSiO3
Space group P2_1/c (No. 14), 40 atoms in the conventional cell
Cell: a = 9.186 Å, b = 8.864 Å, c = 5.187 Å, β = 99.69 °
Mg ×4 at 0.2794 0.8432 0.0850; neighbours 6 O at 1.96–2.15 Å
Mg ×4 at 0.7673 0.5096 0.9191; neighbours 6 O at 2.01–2.37 Å
Si ×4 at 0.4302 0.3341 0.6744; neighbours 4 O at 1.58–1.69 Å
Si ×4 at 0.9845 0.2881 0.6944; neighbours 4 O at 1.60–1.67 Å
O ×4 at 0.8482 0.3296 0.1400; neighbours 1 Si at 1.62 Å, 3 Mg at 2.00–2.15 Å
O ×4 at 0.3918 0.6571 0.2773; neighbours 1 Si at 1.61 Å, 3 Mg at 2.04–2.20 Å
O ×4 at 0.8999 0.4462 0.6669; neighbours 1 Si at 1.60 Å, 2 Mg at 2.01–2.13 Å
O ×4 at 0.6186 0.8132 0.1528; neighbours 2 Si at 1.69 Å, 1 Mg at 2.37 Å
O ×4 at 0.6520 0.9722 0.7224; neighbours 1 Si at 1.58 Å, 2 Mg at 1.96–2.05 Å
O ×4 at 0.9091 0.7317 0.0174; neighbours 2 Si at 1.65 Å, 1 Mg at 2.37 Å
Volume 52.0 Å³ per formula unit, formation energy −1504 kJ/mol